Polymorphs of CrPt (computed, machine-learned potential, ±1.3 kJ/mol)

1) P4/mmm, 27.7 Å³ per formula unit, relative energy 0.0 kJ/mol; a = 2.701 Å, c = 3.801 Å
   Cr (0.000, 0.000, 0.000): 8 Pt at 2.69 Å, 4 Cr at 2.70 Å
   Pt (0.500, 0.500, 0.500): 8 Cr at 2.69 Å, 4 Pt at 2.70 Å
2) R-3m, 28.1 Å³ per formula unit, relative energy 32.4 kJ/mol; a = 2.732 Å, c = 13.052 Å
   Cr (0.000, 0.000, 0.000): 6 Pt at 2.69 Å, 6 Cr at 2.73 Å
   Pt (0.333, 0.667, 0.167): 6 Cr at 2.69 Å, 6 Pt at 2.73 Å

* * *

Polymorphs of MgCrPtO2 (±7 meV/atom)

a) R3m, 57.8 Å³ per formula unit, energy above the lowest 0 meV/atom
   Mg: 3 O at 2.14 Å
   Cr: 6 O at 1.91–2.09 Å
   Pt: 1 O at 2.46 Å
   O: 3 Cr at 2.09 Å, 3 Mg at 2.14 Å
   O: 3 Cr at 1.91 Å, 1 Pt at 2.46 Å
b) R3m, 57.8 Å³ per formula unit, energy above the lowest 33 meV/atom
   Mg: 3 O at 2.17 Å
   Cr: 6 O at 1.91–2.10 Å
   Pt: 1 O at 2.44 Å
   O: 3 Cr at 1.91 Å, 1 Pt at 2.44 Å
   O: 3 Cr at 2.10 Å, 3 Mg at 2.17 Å

* * *

Polymorphs of MgCuPtO2 (±0.8 kcal/mol)

a) I4mm, 54.4 Å³ per formula unit, relative energy 0.0 kcal/mol; a = 2.911 Å, c = 12.848 Å
   Mg (0.000, 0.000, 0.771): 5 O at 2.07 Å
   Cu (0.500, 0.500, 0.954): 4 O at 2.08 Å
   Pt (0.000, 0.000, 0.094): 2 O at 2.07–2.09 Å
   O (0.000, 0.000, 0.932): 1 Mg at 2.07 Å, 4 Cu at 2.08 Å, 1 Pt at 2.09 Å
   O (0.500, 0.500, 0.755): 4 Mg at 2.07 Å, 1 Pt at 2.07 Å
b) Pmm2, 59.1 Å³ per formula unit, relative energy 47.3 kcal/mol; a = 2.744 Å, b = 2.810 Å, c = 7.671 Å
   Mg (0.000, 0.500, 0.247): 4 O at 2.11 Å
   Cu (0.000, 0.000, 0.556): 4 O at 1.92–2.10 Å
   Pt (0.500, 0.500, 0.930): 2 O at 2.07 Å
   O (0.500, 0.000, 0.731): 2 Cu at 1.92 Å, 2 Pt at 2.07 Å
   O (0.500, 0.000, 0.348): 2 Cu at 2.10 Å, 4 Mg at 2.11 Å
c) P-1, 76.3 Å³ per formula unit, relative energy 13.0 kcal/mol; a = 2.899 Å, b = 5.127 Å, c = 5.354 Å, α = 73.6 °, β = 89.8 °, γ = 89.2 °
   Mg (0.500, 0.000, 0.500): 4 O at 1.97 Å
   Cu (0.000, 0.500, 0.000): 2 O at 1.82 Å
   Pt (0.000, 0.000, 0.000): 2 O at 2.02 Å
   O (0.996, 0.198, 0.277): 1 Cu at 1.82 Å, 2 Mg at 1.97 Å, 1 Pt at 2.02 Å

* * *

Polymorphs of FePt2Cu (±0.6 kcal/mol)

A) P4/mmm, 53.8 Å³ per formula unit, energy above the lowest 0.0 kcal/mol
   Fe: 8 Pt at 2.63 Å, 4 Fe at 2.74 Å
   Cu: 8 Pt at 2.64 Å, 4 Cu at 2.74 Å
   Pt: 4 Fe at 2.63 Å, 4 Cu at 2.64 Å, 4 Pt at 2.74 Å
B) P4/mmm, 54.1 Å³ per formula unit, energy above the lowest 1.5 kcal/mol
   Fe: 8 Pt at 2.64 Å, 4 Cu at 2.76 Å, 2 Fe at 3.55 Å
   Cu: 8 Pt at 2.64 Å, 4 Fe at 2.76 Å
   Pt: 4 Cu at 2.64 Å, 4 Fe at 2.64 Å, 4 Pt at 2.76 Å

* * *

T2PtCu, T = Pm, Dy, Ho, Er and Lu, space group Fm-3m (No. 225) (±1.2 kcal/mol per atom)

| compound | a (Å) | T–Cu distance (Å) | energy of formation (kcal/mol) |
| --- | --- | --- | --- |
| Pm2PtCu | 7.037 | 3.05 | -60 |
| Dy2PtCu | 6.886 | 2.98 | -69 |
| Ho2PtCu | 6.855 | 2.97 | -71 |
| Er2PtCu | 6.829 | 2.96 | -72 |
| Lu2PtCu | 6.759 | 2.93 | -73 |

* * *

Polymorphs of CuPtO2 (±7 meV/atom)

1) Pmna, 46.6 Å³ per formula unit, relative energy 0 meV/atom; a = 5.216 Å, b = 4.215 Å, c = 4.237 Å
   Cu (0.500, 0.000, 0.000): 4 O at 1.95 Å
   Pt (0.000, 0.500, 0.000): 4 O at 2.01 Å
   O (0.750, 0.237, 0.250): 2 Cu at 1.95 Å, 2 Pt at 2.01 Å

2) Pmmm, 47.0 Å³ per formula unit, relative energy 73 meV/atom; a = 2.930 Å, b = 3.079 Å, c = 5.208 Å
   Cu (0.500, 0.500, 0.500): 4 O at 1.95 Å
   Pt (0.000, 0.000, 0.000): 4 O at 2.03 Å
   O (0.000, 0.500, 0.746): 2 Cu at 1.95 Å, 2 Pt at 2.03 Å